Crystal structure (calculated, machine-learned potential, ±0.7 kcal/mol per atom)

### CoBr2O6
Space group P1 (No. 1), 18 atoms in the conventional cell
Cell: a = 5.921 Å, b = 6.617 Å, c = 10.021 Å, α = 99.81 °, β = 90.28 °, γ = 97.05 °
Co ×1 at 0.9173 0.4999 0.5769; neighbours 3 O at 1.75–1.94 Å, 1 Br at 2.47 Å
Co ×1 at 0.4958 0.6476 0.5529; neighbours 3 O at 1.74–1.97 Å, 1 Br at 2.47 Å
Br ×1 at 0.1323 0.2969 0.2288; neighbours 1 Br at 2.30 Å
Br ×1 at 0.7214 0.6920 0.7660; neighbours 2 Co at 2.47 Å
Br ×1 at 0.3240 0.1032 0.3510; neighbours 1 Br at 2.30 Å
Br ×1 at 0.8405 0.0201 0.4988; neighbours 2 O at 1.73 Å
O ×1 at 0.2946 0.0823 0.7645; neighbours 1 O at 1.21 Å
O ×1 at 0.7346 0.7565 0.2018; neighbours 1 O at 1.21 Å
O ×1 at 0.2047 0.5984 0.5767; neighbours 2 Co at 1.74 Å
O ×1 at 0.6982 0.5112 0.4579; neighbours 2 Co at 1.77 Å
O ×1 at 0.2320 0.0404 0.8720; neighbours 1 O at 1.21 Å
O ×1 at 0.6899 0.8404 0.1089; neighbours 1 O at 1.21 Å
O ×1 at 0.1504 0.6536 0.0231; neighbours 1 O at 1.21 Å
O ×1 at 0.7548 0.2299 0.9365; neighbours 1 O at 1.21 Å
O ×1 at 0.5547 0.9236 0.5031; neighbours 1 Br at 1.74 Å, 1 Co at 1.97 Å
O ×1 at 0.8795 0.2290 0.6292; neighbours 1 Br at 1.73 Å, 1 Co at 1.94 Å
O ×1 at 0.2161 0.5528 0.9223; neighbours 1 O at 1.21 Å
O ×1 at 0.6591 0.3219 0.0295; neighbours 1 O at 1.21 Å
Volume 191.9 Å³ per formula unit, formation energy -38 kcal/mol